Crystal structure (calculated, machine-learned potential, ±0.7 kcal/mol per atom)

### Li3GaGeO5
Space group Pna2_1 (No. 33), 40 atoms in the conventional cell
Cell: a = 5.430 Å, b = 15.740 Å, c = 4.910 Å
Li ×4 at 0.8238 0.9035 0.4929
Li ×4 at 0.3393 0.0048 0.4958
Li ×4 at 0.3289 0.1968 0.4928
Ga ×4 at 0.8305 0.7006 0.4926
Ge ×4 at 0.6609 0.5965 0.9978
O ×4 at 0.6535 0.7946 0.5948
O ×4 at 0.3205 0.3946 0.1355
O ×4 at 0.8201 0.5082 0.1025
O ×4 at 0.3587 0.6022 0.1007
O ×4 at 0.8167 0.6908 0.1147
Volume 104.9 Å³ per formula unit, formation energy -534 kcal/mol